Crystal structures (computed, ±0.05 eV/atom)

### Li15Ge4
Space group I-43d (No. 220), 76 atoms in the conventional cell
Cell: a = 10.652 Å
Li ×48; neighbours 3 Ge at 2.62–2.83 Å, 7 Li at 2.67–3.01 Å
Li ×12; neighbours 8 Li at 2.74–2.80 Å, 4 Ge at 2.88 Å
Ge ×16; neighbours 12 Li at 2.62–2.88 Å
Volume 302.1 Å³ per formula unit, formation energy −0.337 eV/atom
Same arrangement of atoms: Li15Pd4, Li15Au4

---

### LiLu4Ge4
Space group Pnma (No. 62), 36 atoms in the conventional cell
Cell: a = 6.916 Å, b = 14.346 Å, c = 7.477 Å
Li ×4; neighbours 3 Ge at 2.60–2.72 Å, 8 Lu at 3.23–3.40 Å
Lu ×8; neighbours 6 Ge at 2.77–2.94 Å, 2 Li at 3.23–3.34 Å, 8 Lu at 3.49–4.00 Å
Lu ×8; neighbours 7 Ge at 2.88–3.20 Å, 2 Li at 3.34–3.40 Å, 9 Lu at 3.59–4.43 Å
Ge ×4; neighbours 1 Ge at 2.53 Å, 1 Li at 2.60 Å, 6 Lu at 2.81–3.02 Å
Ge ×4; neighbours 1 Ge at 2.53 Å, 2 Li at 2.69–2.72 Å, 6 Lu at 2.92–3.05 Å
Ge ×8; neighbours 1 Ge at 2.65 Å, 7 Lu at 2.77–3.20 Å
Volume 185.5 Å³ per formula unit, formation energy −0.866 eV/atom

---

### Li2MgGe
Space group F-43m (No. 216), 16 atoms in the conventional cell
Cell: a = 6.396 Å
Li ×4; neighbours 4 Mg at 2.77 Å, 4 Li at 2.77 Å
Li ×4; neighbours 4 Ge at 2.77 Å, 4 Li at 2.77 Å, 6 Mg at 3.20 Å
Mg ×4; neighbours 10 Li at 2.77–3.20 Å, 4 Ge at 2.77 Å
Ge ×4; neighbours 4 Li at 2.77 Å, 4 Mg at 2.77 Å
Volume 65.4 Å³ per formula unit, formation energy −0.365 eV/atom
Same arrangement of atoms: Li2MgSi, Na2CaSi, ZrCuHg2, Li2MgHg

---

### Li2MgGeO4
Space group Pna2_1 (No. 33), 32 atoms in the conventional cell
Cell: a = 10.872 Å, b = 5.084 Å, c = 6.364 Å
Li ×4; neighbours 4 O at 1.93–2.05 Å
Li ×4; neighbours 4 O at 1.93–2.00 Å
Mg ×4; neighbours 4 O at 1.94–1.98 Å
Ge ×4; neighbours 4 O at 1.74–1.76 Å
O ×4; neighbours 1 Ge at 1.75 Å, 2 Li at 1.93–1.95 Å, 1 Mg at 1.94 Å
O ×4; neighbours 1 Ge at 1.76 Å, 1 Mg at 1.98 Å, 2 Li at 1.99–2.01 Å
O ×4; neighbours 1 Ge at 1.75 Å, 1 Mg at 1.94 Å, 2 Li at 1.97–2.00 Å
O ×4; neighbours 1 Ge at 1.74 Å, 2 Li at 1.93–2.05 Å, 1 Mg at 1.94 Å
Volume 87.9 Å³ per formula unit, formation energy −2.495 eV/atom

---

### Li2MgGeO4
Space group Pmn2_1 (No. 31), 16 atoms in the conventional cell
Cell: a = 6.285 Å, b = 5.444 Å, c = 4.962 Å
Li ×4; neighbours 4 O at 1.94–1.98 Å
Mg ×2; neighbours 4 O at 1.96 Å
Ge ×2; neighbours 4 O at 1.75 Å
O ×2; neighbours 1 Ge at 1.76 Å, 1 Mg at 1.97 Å, 2 Li at 1.98 Å
O ×4; neighbours 1 Ge at 1.75 Å, 2 Li at 1.94–1.97 Å, 1 Mg at 1.96 Å
O ×2; neighbours 1 Ge at 1.75 Å, 2 Li at 1.94 Å, 1 Mg at 1.96 Å
Volume 84.9 Å³ per formula unit, formation energy −2.501 eV/atom

---

### LiGe2N3
Space group Cmc2_1 (No. 36), 24 atoms in the conventional cell
Cell: a = 9.520 Å, b = 5.495 Å, c = 5.026 Å
Li ×4; neighbours 4 N at 2.03–2.17 Å
Ge ×8; neighbours 4 N at 1.79–1.87 Å
N ×8; neighbours 3 Ge at 1.87 Å, 1 Li at 2.17 Å
N ×4; neighbours 2 Ge at 1.79 Å, 2 Li at 2.03 Å
Volume 65.7 Å³ per formula unit, formation energy −0.452 eV/atom

---

### LiGeN
Space group P6_3mc (No. 186), 6 atoms in the conventional cell
Cell: a = 2.979 Å, c = 9.333 Å
Li ×2; neighbours 3 N at 2.17 Å
Ge ×2; neighbours 3 N at 1.97 Å
N ×2; neighbours 3 Ge at 1.97 Å, 3 Li at 2.17 Å
Volume 35.9 Å³ per formula unit, formation energy −0.362 eV/atom
Same arrangement of atoms: NaSnN, LiSnN

---

### Li5GeN3
Space group P1 (No. 1), 144 atoms in the conventional cell
Cell: a = 8.195 Å, b = 8.263 Å, c = 20.826 Å, α = 97.63 °, β = 97.51 °, γ = 109.20 °
Li: neighbours 3 to 4 N at 1.89–2.54 Å
Ge: neighbours 4 N at 1.82–2.03 Å
N: neighbours 0 to 2 Ge at 1.82–2.03 Å, 5 to 8 Li at 1.89–2.54 Å
Volume 81.1 Å³ per formula unit, formation energy −0.587 eV/atom